Relaxed crystal structures (calculated, ±0.7 kcal/mol per atom)

### LiFeS2
Space group Fd-3m (No. 227), 64 atoms in the conventional cell, origin choice 2
Cell: a = 10.050 Å
Li ×16 at 0.5000 0.5000 0.5000; neighbours 6 S at 2.57 Å
Fe ×16 at 0.2500 0.2500 0.0000; neighbours 6 S at 2.46 Å
S ×32 at 0.0052 0.2448 0.0052; neighbours 3 Fe at 2.46 Å, 3 Li at 2.57 Å
Volume 63.4 Å³ per formula unit, formation energy -78 kcal/mol
Same arrangement of atoms: LiCrO2, LiTiO2, NaTiO2, MgMnO2

### Na2Gd4NCl9O
Space group P2_1 (No. 4), 34 atoms in the conventional cell
Cell: a = 7.912 Å, b = 11.015 Å, c = 9.115 Å, β = 106.48 °
Na ×2 at 0.2217 0.0092 0.4315; neighbours 6 Cl at 2.73–2.91 Å
Na ×2 at 0.2230 0.4837 0.4321; neighbours 6 Cl at 2.71–2.95 Å
Gd ×2 at 0.2861 0.5506 0.9546; neighbours 1 O at 2.24 Å, 1 N at 2.26 Å, 7 Cl at 2.84–3.30 Å
Gd ×2 at 0.2783 0.9597 0.9537; neighbours 1 N at 2.21 Å, 1 O at 2.31 Å, 7 Cl at 2.81–3.31 Å
Gd ×2 at 0.3884 0.2485 0.7822; neighbours 1 N at 2.23 Å, 1 O at 2.28 Å, 6 Cl at 2.74–3.08 Å
Gd ×2 at 0.4033 0.2488 0.1704; neighbours 1 N at 2.23 Å, 1 O at 2.29 Å, 6 Cl at 2.77–3.00 Å
N ×2 at 0.4374 0.1270 0.9852; neighbours 4 Gd at 2.21–2.26 Å
Cl ×2 at 0.1016 0.4088 0.6960; neighbours 2 Na at 2.73–2.95 Å, 2 Gd at 2.81–2.86 Å
Cl ×2 at 0.0969 0.0881 0.6876; neighbours 2 Na at 2.71–2.91 Å, 2 Gd at 2.82 Å
Cl ×2 at 0.2319 0.7517 0.7447; neighbours 3 Gd at 2.77–2.94 Å
Cl ×2 at 0.1066 0.4010 0.1156; neighbours 3 Gd at 2.81–3.00 Å, 1 Na at 2.91 Å
Cl ×2 at 0.1028 0.1008 0.1220; neighbours 3 Gd at 2.81–3.01 Å, 1 Na at 2.89 Å
Cl ×2 at 0.2510 0.7511 0.1442; neighbours 3 Gd at 2.74–2.92 Å
Cl ×2 at 0.3494 0.2468 0.4656; neighbours 2 Na at 2.78 Å, 2 Gd at 2.81–2.84 Å
Cl ×2 at 0.4994 0.9955 0.6980; neighbours 2 Na at 2.78 Å, 4 Gd at 2.98–3.31 Å
Cl ×2 at 0.4988 0.5007 0.6975; neighbours 2 Na at 2.77–2.79 Å, 4 Gd at 3.00–3.30 Å
O ×2 at 0.4418 0.3780 0.9858; neighbours 4 Gd at 2.24–2.31 Å
Volume 380.8 Å³ per formula unit, formation energy -1012 kcal/mol

### Li4MnOF5
Space group Cm (No. 8), 66 atoms in the conventional cell
Cell: a = 5.747 Å, b = 9.994 Å, c = 12.393 Å, β = 90.02 °
Li ×4 at 0.4966 0.1637 0.7884; neighbours 4 F at 1.76–1.99 Å, 1 O at 2.35 Å
Li ×4 at 0.4942 0.1608 0.4792; neighbours 5 F at 1.86–2.14 Å
Li ×4 at 0.3361 0.3351 0.6227; neighbours 4 F at 1.81–1.82 Å
Li ×4 at 0.3235 0.3230 0.3169; neighbours 5 F at 1.86–2.31 Å
Li ×2 at 0.0039 0.0000 0.7955; neighbours 4 F at 1.76–2.04 Å, 1 O at 2.19 Å
Li ×2 at 0.5109 0.5000 0.4724; neighbours 5 F at 1.84–2.31 Å
Li ×2 at 0.9993 0.0000 0.1694; neighbours 4 F at 1.76–1.85 Å, 1 O at 2.45 Å
Li ×2 at 0.3553 0.0000 0.3171; neighbours 5 F at 1.87–2.31 Å
Mn ×4 at 0.8324 0.1681 0.9871; neighbours 2 F at 1.80–1.92 Å, 3 O at 1.91–1.94 Å
Mn ×2 at 0.3354 0.0000 0.9872; neighbours 2 F at 1.80–1.94 Å, 3 O at 1.91–1.95 Å
O ×4 at 0.4981 0.1663 0.9781; neighbours 3 Mn at 1.91 Å, 1 Li at 2.35 Å
O ×2 at 0.4981 0.5000 0.9719; neighbours 3 Mn at 1.94 Å, 2 Li at 2.19–2.45 Å
F ×4 at 0.5278 0.1936 0.6488; neighbours 4 Li at 1.76–2.14 Å
F ×4 at 0.3290 0.3286 0.8323; neighbours 1 Mn at 1.92 Å, 3 Li at 1.99–2.04 Å
F ×4 at 0.3364 0.3361 0.4758; neighbours 5 Li at 1.82–1.97 Å
F ×4 at 0.5005 0.1673 0.3205; neighbours 4 Li at 1.86–1.97 Å
F ×4 at 0.3453 0.3443 0.1320; neighbours 1 Mn at 1.80 Å, 2 Li at 1.85–2.31 Å
F ×2 at 0.4442 0.5000 0.6563; neighbours 4 Li at 1.76–2.31 Å
F ×2 at 0.4986 0.5000 0.3116; neighbours 5 Li at 1.76–2.05 Å
F ×2 at 0.3398 0.0000 0.8310; neighbours 1 Mn at 1.94 Å, 3 Li at 1.94–1.98 Å
F ×2 at 0.8309 0.5000 0.4732; neighbours 4 Li at 1.84–1.94 Å
F ×2 at 0.3111 0.0000 0.1320; neighbours 1 Mn at 1.80 Å, 2 Li at 1.85–2.31 Å
Volume 118.6 Å³ per formula unit, formation energy -729 kcal/mol